Crystal structures (calculated, ±5 kJ/mol per atom)

U2TeSeS2
Space group Pmc2_1 (No. 26), 12 atoms in the conventional cell
Cell: a = 3.854 Å, b = 10.881 Å, c = 6.865 Å
U ×2 at 0.5000 0.0804 0.1625; neighbours 4 S at 2.69–2.80 Å, 2 Se at 2.96–3.28 Å, 2 Te at 3.05 Å
U ×2 at 0.0000 0.4068 0.8195; neighbours 4 S at 2.76–2.81 Å, 2 Se at 2.88 Å, 3 Te at 3.16–4.15 Å
Te ×2 at 0.0000 0.2915 0.2427; neighbours 5 U at 3.05–4.15 Å
Se ×2 at 0.5000 0.2112 0.7847; neighbours 4 U at 2.88–3.28 Å
S ×2 at 0.5000 0.5181 0.0459; neighbours 4 U at 2.76–2.81 Å
S ×2 at 0.0000 0.9764 0.9446; neighbours 4 U at 2.69–2.80 Å
Volume 143.9 Å³ per formula unit, formation energy -873 kJ/mol

Bi9I2
Space group P2_1/m (No. 11), 22 atoms in the conventional cell
Cell: a = 13.370 Å, b = 4.414 Å, c = 15.003 Å, β = 115.03 °
Bi ×2 at 0.9949 0.7500 0.1647; neighbours 3 Bi at 3.04 Å, 3 I at 3.52–3.62 Å
Bi ×2 at 0.8845 0.7500 0.6894; neighbours 6 Bi at 3.05–3.60 Å
Bi ×2 at 0.6937 0.7500 0.7508; neighbours 3 Bi at 3.05 Å, 3 I at 3.54–3.67 Å
Bi ×2 at 0.4275 0.7500 0.3950; neighbours 6 Bi at 3.05–3.66 Å
Bi ×2 at 0.6235 0.7500 0.3389; neighbours 4 Bi at 3.04–3.51 Å, 2 I at 3.66 Å
Bi ×2 at 0.2572 0.7500 0.5155; neighbours 6 Bi at 3.04–3.60 Å
Bi ×2 at 0.0617 0.7500 0.5722; neighbours 6 Bi at 3.04–3.62 Å
Bi ×2 at 0.1991 0.2500 0.7794; neighbours 6 Bi at 3.04–3.62 Å
Bi ×2 at 0.6816 0.2500 0.0714; neighbours 2 Bi at 3.07 Å, 4 I at 3.10–3.62 Å
I ×2 at 0.8365 0.2500 0.9625; neighbours 6 Bi at 3.13–3.67 Å
I ×2 at 0.4837 0.2500 0.1282; neighbours 6 Bi at 3.10–3.66 Å
Volume 401.1 Å³ per formula unit, formation energy -113 kJ/mol

K2MoSeO6
Space group P2_1/c (No. 14), 40 atoms in the conventional cell
Cell: a = 6.039 Å, b = 15.253 Å, c = 7.460 Å, β = 111.88 °
K ×4 at 0.3927 0.0581 0.1864; neighbours 10 O at 2.66–3.53 Å
K ×4 at 0.8598 0.2009 0.1144; neighbours 9 O at 2.69–3.40 Å
Mo ×4 at 0.9618 0.9391 0.3133; neighbours 6 O at 1.73–2.33 Å
Se ×4 at 0.5955 0.8283 0.3775; neighbours 3 O at 1.65–1.73 Å
O ×4 at 0.4547 0.2307 0.2257; neighbours 1 Se at 1.65 Å, 4 K at 2.66–3.40 Å
O ×4 at 0.8744 0.0249 0.1481; neighbours 1 Mo at 1.74 Å, 4 K at 2.69–3.08 Å
O ×4 at 0.9163 0.1361 0.7978; neighbours 1 Mo at 1.73 Å, 4 K at 2.70–3.53 Å
O ×4 at 0.0992 0.3368 0.0068; neighbours 1 Se at 1.72 Å, 1 Mo at 2.18 Å, 2 K at 2.80 Å
O ×4 at 0.2137 0.5189 0.0087; neighbours 2 Mo at 1.79–2.33 Å, 2 K at 2.67–3.20 Å
O ×4 at 0.6010 0.6030 0.6939; neighbours 1 Se at 1.73 Å, 1 Mo at 2.12 Å, 3 K at 2.75–3.24 Å
Volume 159.4 Å³ per formula unit, formation energy -1794 kJ/mol

La2FeRuAs2O2
Space group P-4m2 (No. 115), 8 atoms in the conventional cell
Cell: a = 4.052 Å, c = 8.588 Å
La ×2 at 0.5000 0.0000 0.8580; neighbours 4 O at 2.36 Å, 4 As at 3.37 Å, 2 Fe at 3.68 Å, 2 Ru at 3.68 Å
Fe ×1 at 0.5000 0.5000 0.5000; neighbours 4 As at 2.41 Å, 4 Ru at 2.87 Å, 4 La at 3.68 Å
As ×2 at 0.5000 0.0000 0.3485; neighbours 2 Fe at 2.41 Å, 2 Ru at 2.41 Å, 4 La at 3.37 Å
Ru ×1 at 0.0000 0.0000 0.5000; neighbours 4 As at 2.41 Å, 4 Fe at 2.87 Å, 4 La at 3.68 Å
O ×1 at 0.5000 0.5000 0.0000; neighbours 4 La at 2.36 Å
O ×1 at 0.0000 0.0000 0.0000; neighbours 4 La at 2.36 Å
Volume 141.0 Å³ per formula unit, formation energy -1540 kJ/mol

Ta3H20C4NBr8O4
Space group C2/c (No. 15), 320 atoms in the conventional cell
Cell: a = 24.151 Å, b = 12.504 Å, c = 18.229 Å, β = 127.92 °
Ta ×8 at 0.5831 0.4668 0.3902; neighbours 1 O at 2.22 Å, 4 Br at 2.58–2.61 Å, 1 Ta at 2.89 Å
Ta ×8 at 0.5487 0.5827 0.2288; neighbours 1 O at 2.25 Å, 4 Br at 2.60 Å, 2 Ta at 2.88 Å
Ta ×8 at 0.5492 0.3521 0.2294; neighbours 1 O at 2.27 Å, 4 Br at 2.60 Å, 3 Ta at 2.88–2.90 Å
H ×8 at 0.6871 0.4061 0.5824; neighbours 1 O at 0.98 Å
H ×8 at 0.6991 0.5309 0.5785; neighbours 1 O at 0.99 Å
H ×8 at 0.5947 0.7873 0.2062; neighbours 1 O at 0.98 Å
H ×8 at 0.1392 0.2017 0.1996; neighbours 1 O at 0.98 Å
H ×8 at 0.1542 0.7328 0.2375; neighbours 1 O at 0.98 Å
H ×8 at 0.5968 0.1497 0.2111; neighbours 1 O at 0.98 Å
H ×8 at 0.2969 0.8988 0.1801; neighbours 1 O at 0.97 Å
H ×8 at 0.2457 0.8307 0.1828; neighbours 1 O at 0.97 Å
H ×8 at 0.2298 0.6010 0.1323; neighbours 1 C at 1.09 Å
H ×8 at 0.1914 0.5095 0.1645; neighbours 1 C at 1.09 Å
H ×8 at 0.2332 0.4603 0.1176; neighbours 1 C at 1.09 Å
H ×8 at 0.0898 0.4127 0.0508; neighbours 1 C at 1.09 Å
H ×8 at 0.5464 0.9346 0.9295; neighbours 1 C at 1.09 Å
H ×8 at 0.6288 0.8657 0.9998; neighbours 1 C at 1.09 Å
H ×8 at 0.5966 0.0522 0.8821; neighbours 1 C at 1.09 Å
H ×8 at 0.6721 0.1301 0.9661; neighbours 1 C at 1.09 Å
H ×8 at 0.6805 0.9897 0.9571; neighbours 1 C at 1.09 Å
H ×8 at 0.1208 0.6937 0.0359; neighbours 1 C at 1.09 Å
H ×8 at 0.5423 0.1242 0.9471; neighbours 1 C at 1.09 Å
H ×8 at 0.0819 0.6014 0.0669; neighbours 1 C at 1.09 Å
C ×8 at 0.2025 0.5252 0.1160; neighbours 3 H at 1.09 Å, 1 N at 1.49 Å
C ×8 at 0.5968 0.9281 0.9982; neighbours 3 H at 1.09 Å, 1 N at 1.49 Å
C ×8 at 0.6468 0.0526 0.9513; neighbours 3 H at 1.09 Å, 1 N at 1.49 Å
C ×8 at 0.0915 0.6196 0.0173; neighbours 3 H at 1.09 Å, 1 N at 1.49 Å
Br ×8 at 0.6621 0.6160 0.3983; neighbours 2 Ta at 2.61 Å
Br ×8 at 0.6644 0.3217 0.3983; neighbours 2 Ta at 2.61 Å
Br ×8 at 0.1222 0.9679 0.1970; neighbours 2 Ta at 2.61 Å
Br ×8 at 0.4584 0.6083 0.0499; neighbours 2 Ta at 2.58–2.60 Å
Br ×8 at 0.4587 0.3235 0.0507; neighbours 2 Ta at 2.59 Å
Br ×4 at 0.5000 0.7561 0.2500; neighbours 2 Ta at 2.61 Å
Br ×4 at 0.5000 0.1787 0.2500; neighbours 2 Ta at 2.61 Å
Br ×8 at 0.5901 0.9681 0.2088
Br ×8 at 0.2709 0.7262 0.3096
N ×8 at 0.1345 0.5316 0.0207; neighbours 4 C at 1.49 Å
O ×8 at 0.6737 0.4664 0.5405; neighbours 2 H at 0.98–0.99 Å, 1 Ta at 2.22 Å
O ×8 at 0.6004 0.7105 0.2027; neighbours 2 H at 0.98 Å, 1 Ta at 2.25 Å
O ×8 at 0.1035 0.7254 0.2047; neighbours 2 H at 0.98 Å, 1 Ta at 2.27 Å
O ×8 at 0.2498 0.8689 0.1399; neighbours 2 H at 0.97 Å
Volume 542.8 Å³ per formula unit, formation energy -2755 kJ/mol

La7SmMn2Fe6O20
Space group P1 (No. 1), 144 atoms in the conventional cell
Cell: a = 10.932 Å, b = 11.496 Å, c = 17.793 Å, α = 71.16 °, β = 72.23 °, γ = 89.97 °
La: neighbours 8 to 9 O at 2.33–3.41 Å
Sm: neighbours 7 to 8 O at 2.29–3.26 Å
Mn: neighbours 4 O at 1.99–2.12 Å
Fe: neighbours 4 to 6 O at 1.91–2.30 Å
O: neighbours 0 to 2 Fe at 1.91–2.30 Å, 1 to 4 La at 2.33–3.41 Å, 0 to 2 Sm at 2.29–3.26 Å, 0 to 2 Mn at 1.99–2.12 Å
Volume 500.8 Å³ per formula unit, formation energy -9435 kJ/mol

BN
Space group F-43m (No. 216), 8 atoms in the conventional cell
Cell: a = 3.602 Å
B ×4 at 0.2500 0.2500 0.7500; neighbours 4 N at 1.56 Å
N ×4 at 0.0000 0.0000 0.5000; neighbours 4 B at 1.56 Å
Volume 11.7 Å³ per formula unit, formation energy -258 kJ/mol

Pr2CuAg
Space group P4/mmm (No. 123), 4 atoms in the conventional cell
Cell: a = 3.621 Å, c = 7.319 Å
Pr ×2 at 0.5000 0.5000 0.2653; neighbours 4 Cu at 3.08 Å, 4 Ag at 3.21 Å, 10 Pr at 3.44–4.99 Å
Cu ×1 at 0.0000 0.0000 0.5000; neighbours 8 Pr at 3.08 Å
Ag ×1 at 0.0000 0.0000 0.0000; neighbours 8 Pr at 3.21 Å, 4 Ag at 3.62 Å
Volume 95.9 Å³ per formula unit, formation energy -74 kJ/mol